## Na3VF6 polymorphs (computed, ±7 meV/atom)

a) Fm-3m, 133.3 Å³ per formula unit, relative energy 101 meV/atom; a = 8.109 Å
   Na (0.750, 0.750, 0.250): 12 F at 2.87 Å
   Na (0.000, 0.500, 0.000): 6 F at 2.14 Å
   V (0.000, 0.000, 0.000): 6 F at 1.91 Å
   F (0.000, 0.500, 0.736): 1 V at 1.91 Å, 5 Na at 2.14–2.87 Å
b) P2_1/c, 122.3 Å³ per formula unit, relative energy 0 meV/atom; a = 5.449 Å, b = 5.696 Å, c = 9.531 Å, β = 124.2 °
   Na (0.723, 0.561, 0.743): 7 F at 2.27–2.74 Å
   Na (0.500, 0.500, 0.000): 6 F at 2.19–2.28 Å
   V (0.000, 0.500, 0.500): 6 F at 1.93 Å
   F (0.757, 0.221, 0.426): 1 V at 1.93 Å, 3 Na at 2.27–2.50 Å
   F (0.345, 0.320, 0.555): 1 V at 1.93 Å, 4 Na at 2.19–2.74 Å
   F (0.104, 0.059, 0.227): 1 V at 1.94 Å, 3 Na at 2.27–2.31 Å

## Na3VH11IO13 polymorphs (±4 kcal/mol)

1) P-1, 282.9 Å³ per formula unit, energy above the lowest 0.0 kcal/mol; a = 6.076 Å, b = 8.801 Å, c = 11.366 Å, α = 70.3 °, β = 84.3 °, γ = 82.1 °
   Na: 6 to 7 O at 2.29–3.01 Å
   V: 6 O at 1.62–2.51 Å
   H: 1 O at 0.97–0.99 Å
   I: 6 O at 1.81–1.95 Å
   O: 0 to 1 I at 1.81–1.95 Å, 0 to 2 V at 1.62–2.51 Å, 1 to 3 Na at 2.29–3.01 Å, 0 to 2 H at 0.97–0.99 Å
2) P-1, 357.0 Å³ per formula unit, energy above the lowest 245.5 kcal/mol; a = 6.837 Å, b = 9.279 Å, c = 12.012 Å, α = 95.8 °, β = 91.7 °, γ = 109.3 °
   Na: 5 to 6 O at 2.28–2.85 Å
   V: 4 O at 1.64–1.84 Å
   H: 0 to 1 O at 0.96–0.99 Å, 0 to 1 H at 0.74 Å
   I: 3 O at 1.80–1.81 Å
   O: 0 to 2 H at 0.96–0.99 Å, 0 to 1 V at 1.64–1.84 Å, 0 to 2 Na at 2.28–2.85 Å, 0 to 1 O at 1.21–1.34 Å, 0 to 1 I at 1.80–1.81 Å

## Na3VIO13 polymorphs (±3 kcal/mol)

A) P-1, 270.9 Å³ per formula unit, relative energy 0.0 kcal/mol
   Na: 6 O at 2.24–2.91 Å
   V: 6 O at 1.63–2.45 Å
   I: 6 O at 1.81–2.11 Å
   O: 0 to 1 I at 1.81–2.11 Å, 0 to 3 Na at 2.24–2.91 Å, 0 to 1 O at 1.20–1.30 Å, 0 to 2 V at 1.63–2.45 Å

B) P-1, 248.9 Å³ per formula unit, relative energy 5.3 kcal/mol
   Na: 6 to 8 O at 2.28–2.94 Å, 0 to 1 I at 2.98 Å
   V: 6 O at 1.61–2.43 Å
   I: 6 O at 1.79–2.07 Å, 1 Na at 2.98 Å
   O: 0 to 1 I at 1.79–2.07 Å, 1 to 3 Na at 2.28–2.94 Å, 0 to 2 V at 1.61–2.43 Å, 0 to 1 O at 1.20 Å

## Na3VO3 polymorphs (±7 meV/atom)

A) P2_1/c, 95.6 Å³ per formula unit, energy above the lowest 9 meV/atom
   Na: 5 O at 2.30–2.60 Å
   Na: 4 O at 2.29–2.35 Å
   Na: 5 O at 2.35–2.71 Å
   V: 4 O at 1.86–1.97 Å
   O: 1 V at 1.86 Å, 5 Na at 2.30–2.41 Å
   O: 1 V at 1.88 Å, 5 Na at 2.29–2.49 Å
   O: 2 V at 1.90–1.97 Å, 4 Na at 2.38–2.71 Å
B) P-1, 96.6 Å³ per formula unit, energy above the lowest 0 meV/atom
   Na: 5 O at 2.33–2.57 Å
   Na: 4 O at 2.26–2.45 Å
   Na: 5 O at 2.31–2.71 Å
   V: 4 O at 1.80–2.00 Å, 1 V at 2.81 Å
   O: 1 V at 1.80 Å, 5 Na at 2.26–2.71 Å
   O: 1 V at 1.87 Å, 5 Na at 2.28–2.47 Å
   O: 2 V at 1.92–2.00 Å, 4 Na at 2.26–2.57 Å
C) C2/c, 96.9 Å³ per formula unit, energy above the lowest 10 meV/atom
   Na: 6 O at 2.33–2.83 Å
   Na: 6 O at 2.26–2.95 Å
   Na: 4 O at 2.29–2.42 Å
   Na: 4 O at 2.28–2.36 Å
   V: 4 O at 1.86–1.97 Å, 1 V at 2.72 Å
   O: 2 V at 1.94–1.97 Å, 4 Na at 2.29–2.95 Å
   O: 1 V at 1.86 Å, 5 Na at 2.26–2.53 Å
   O: 1 V at 1.86 Å, 5 Na at 2.30–2.42 Å
D) P2_1/c, 92.8 Å³ per formula unit, energy above the lowest 15 meV/atom
   Na: 5 O at 2.35–2.71 Å
   Na: 5 O at 2.26–2.80 Å
   Na: 5 O at 2.31–2.66 Å
   V: 4 O at 1.82–1.96 Å, 1 V at 2.76 Å
   O: 2 V at 1.95 Å, 4 Na at 2.26–2.71 Å
   O: 1 V at 1.82 Å, 5 Na at 2.32–2.80 Å
   O: 1 V at 1.84 Å, 6 Na at 2.31–2.66 Å